Relaxed crystal structures (computed, machine-learned potential, ±5 kJ/mol per atom)

### SrAu3Al2
Space group Pnma (No. 62), 24 atoms in the conventional cell
Cell: a = 13.103 Å, b = 5.461 Å, c = 6.834 Å
Sr ×4; neighbours 11 Au at 3.28–4.02 Å, 8 Al at 3.69–3.84 Å, 2 Sr at 4.14 Å
Al ×8; neighbours 6 Au at 2.51–2.81 Å, 2 Al at 2.73 Å, 4 Sr at 3.69–3.84 Å
Au ×4; neighbours 4 Al at 2.59–2.61 Å, 4 Au at 2.76–3.03 Å, 3 Sr at 3.28–3.48 Å
Au ×4; neighbours 4 Al at 2.54–2.81 Å, 3 Au at 2.78–3.03 Å, 4 Sr at 3.38–3.76 Å
Au ×4; neighbours 4 Al at 2.51–2.81 Å, 3 Au at 2.76–3.04 Å, 4 Sr at 3.29–4.02 Å
Volume 122.2 Å³ per formula unit, formation energy -354 kJ/mol

---

### BiOF
Space group Pbca (No. 61), 48 atoms in the conventional cell
Cell: a = 5.567 Å, b = 11.594 Å, c = 12.226 Å
Bi ×8; neighbours 3 O at 2.11–2.39 Å, 2 F at 2.20–2.40 Å
Bi ×8; neighbours 3 O at 2.11–2.25 Å, 4 F at 2.37–2.77 Å
O ×8; neighbours 3 Bi at 2.11–2.39 Å
O ×8; neighbours 3 Bi at 2.11–2.25 Å
F ×8; neighbours 3 Bi at 2.37–2.70 Å
F ×8; neighbours 3 Bi at 2.20–2.77 Å
Volume 49.3 Å³ per formula unit, formation energy -510 kJ/mol

---

### DyGa6
Space group P4/nbm (No. 125), 14 atoms in the conventional cell
Cell: a = 5.891 Å, c = 7.502 Å
Dy ×2; neighbours 16 Ga at 3.03–3.76 Å, 4 Dy at 4.17 Å
Ga ×4; neighbours 5 Ga at 2.42–2.60 Å, 4 Dy at 3.18 Å
Ga ×8; neighbours 4 Ga at 2.52–2.98 Å, 2 Dy at 3.03–3.76 Å
Volume 130.2 Å³ per formula unit, formation energy -258 kJ/mol
Same arrangement of atoms: YGa6, GdGa6, TbGa6

---

### Li2Mn3B3O9
Space group P-1 (No. 2), 34 atoms in the conventional cell
Cell: a = 5.143 Å, b = 7.703 Å, c = 9.409 Å, α = 75.05 °, β = 75.89 °, γ = 88.20 °
Li ×2; neighbours 4 O at 1.81–2.00 Å
Li ×2; neighbours 4 O at 1.91–2.02 Å
Mn ×2; neighbours 5 O at 2.03–2.22 Å
Mn ×2; neighbours 5 O at 1.89–2.14 Å
Mn ×2; neighbours 5 O at 2.05–2.25 Å
B ×2; neighbours 3 O at 1.36–1.39 Å
B ×2; neighbours 3 O at 1.34–1.42 Å
B ×2; neighbours 3 O at 1.36–1.42 Å
O ×2; neighbours 1 B at 1.36 Å, 2 Mn at 2.03–2.18 Å
O ×2; neighbours 1 B at 1.39 Å, 1 Mn at 1.89 Å, 1 Li at 1.96 Å
O ×2; neighbours 1 B at 1.42 Å, 2 Mn at 1.91–1.97 Å
O ×2; neighbours 1 B at 1.42 Å, 2 Mn at 1.96–2.13 Å, 1 Li at 2.00 Å
O ×2; neighbours 1 B at 1.34 Å, 1 Li at 1.81 Å, 1 Mn at 2.07 Å
O ×2; neighbours 1 B at 1.38 Å, 1 Li at 1.91 Å, 2 Mn at 2.13–2.22 Å
O ×2; neighbours 1 B at 1.39 Å, 1 Li at 1.91 Å, 2 Mn at 2.10–2.14 Å
O ×2; neighbours 1 B at 1.36 Å, 2 Li at 1.94–2.02 Å, 1 Mn at 2.05 Å
O ×2; neighbours 1 B at 1.37 Å, 1 Li at 1.99 Å, 2 Mn at 2.14–2.25 Å
Volume 174.5 Å³ per formula unit, formation energy -3954 kJ/mol

---

### CsUAuTe3
Space group Cmcm (No. 63), 24 atoms in the conventional cell
Cell: a = 4.352 Å, b = 16.735 Å, c = 11.277 Å
Cs ×4; neighbours 8 Te at 3.76–3.95 Å, 2 Au at 4.17 Å, 6 Cs at 4.35–6.04 Å, 6 U at 5.04–5.50 Å
U ×4; neighbours 6 Te at 3.03–3.07 Å, 4 Au at 3.61 Å, 2 U at 4.35 Å, 6 Cs at 5.04–5.50 Å
Te ×4; neighbours 2 Au at 2.79 Å, 2 U at 3.03 Å, 2 Cs at 3.76 Å
Te ×8; neighbours 1 Au at 2.73 Å, 2 U at 3.07 Å, 3 Cs at 3.78–3.95 Å
Au ×4; neighbours 4 Te at 2.73–2.79 Å, 4 U at 3.61 Å, 2 Cs at 4.17 Å
Volume 205.3 Å³ per formula unit, formation energy -561 kJ/mol

---

### C
Space group Ia-3 (No. 206), 16 atoms in the conventional cell
Cell: a = 4.454 Å
C ×16; neighbours 4 C at 1.45–1.62 Å
Volume 5.5 Å³ per formula unit, formation energy 69 kJ/mol
Same arrangement of atoms: Si, Ge

---

Relaxed crystal structures (±6 kJ/mol per atom)

UH14C6N6O12
Space group Pc (No. 7), 78 atoms in the conventional cell
Cell: a = 6.726 Å, b = 11.347 Å, c = 11.766 Å, β = 116.69 °
U ×2 at 0.9923 0.6936 0.7489
H ×2 at 0.2998 0.9399 0.5758
H ×2 at 0.7017 0.0697 0.4256
H ×2 at 0.1874 0.9948 0.3666
H ×2 at 0.7976 0.0102 0.6311
H ×2 at 0.3461 0.7107 0.3274
H ×2 at 0.6515 0.2947 0.6747
H ×2 at 0.4450 0.6719 0.4863
H ×2 at 0.5866 0.3413 0.5229
H ×2 at 0.0510 0.4325 0.7029
H ×2 at 0.9399 0.5698 0.2957
H ×2 at 0.2348 0.9003 0.2632
H ×2 at 0.7615 0.1058 0.7371
H ×2 at 0.4247 0.8010 0.6266
H ×2 at 0.5752 0.2082 0.3748
C ×2 at 0.3284 0.8376 0.4419
C ×2 at 0.6691 0.1706 0.5590
C ×2 at 0.8527 0.8438 0.4900
C ×2 at 0.1490 0.1637 0.5138
C ×2 at 0.8745 0.7155 0.4531
C ×2 at 0.1249 0.2928 0.5478
N ×2 at 0.3390 0.8582 0.5557
N ×2 at 0.6615 0.1511 0.4457
N ×2 at 0.2469 0.9174 0.3509
N ×2 at 0.7428 0.0885 0.6480
N ×2 at 0.4045 0.7353 0.4198
N ×2 at 0.5970 0.2741 0.5817
O ×2 at 0.7910 0.9213 0.4083
O ×2 at 0.2156 0.0879 0.5973
O ×2 at 0.9014 0.8574 0.6078
O ×2 at 0.0949 0.1474 0.3958
O ×2 at 0.9078 0.6402 0.5395
O ×2 at 0.0676 0.3644 0.4558
O ×2 at 0.7044 0.6962 0.7162
O ×2 at 0.2786 0.3073 0.2797
O ×2 at 0.8592 0.6954 0.3464
O ×2 at 0.1597 0.3170 0.6576
O ×2 at 0.9879 0.4830 0.7466
O ×2 at 0.6486 0.4631 0.3961
Volume 401.1 Å³ per formula unit, formation energy -3310 kJ/mol

---

Y2CrS4
Space group Pca2_1 (No. 29), 56 atoms in the conventional cell
Cell: a = 12.564 Å, b = 7.505 Å, c = 12.471 Å
Y ×4 at 0.8633 0.1379 0.4937
Y ×4 at 0.8648 0.6374 0.4899
Y ×4 at 0.3718 0.1141 0.8250
Y ×4 at 0.6081 0.3873 0.6861
Cr ×4 at 0.8744 0.3835 0.8217
Cr ×4 at 0.1089 0.1150 0.6923
S ×4 at 0.2765 0.3504 0.2714
S ×4 at 0.4725 0.1131 0.6306
S ×4 at 0.7894 0.8861 0.0235
S ×4 at 0.5082 0.3853 0.8785
S ×4 at 0.0282 0.1140 0.8695
S ×4 at 0.7083 0.3893 0.4977
S ×4 at 0.5521 0.3853 0.1384
S ×4 at 0.2404 0.8474 0.7786
Volume 147.0 Å³ per formula unit, formation energy -1313 kJ/mol

---

ZrRh
Space group Pmma (No. 51), 4 atoms in the conventional cell
Cell: a = 4.641 Å, b = 3.110 Å, c = 4.805 Å
Zr ×2 at 0.2500 0.0000 0.7628
Rh ×2 at 0.7500 0.5000 0.7203
Volume 34.7 Å³ per formula unit, formation energy -150 kJ/mol

---

Sr3NdMn2O8
Space group Amm2 (No. 38), 28 atoms in the conventional cell
Cell: a = 5.414 Å, b = 5.413 Å, c = 12.237 Å
Sr ×2 at 0.5000 0.0000 0.3558
Sr ×2 at 0.5000 0.5000 0.1414
Sr ×2 at 0.0000 0.0000 0.1444
Nd ×2 at 0.0000 0.5000 0.3622
Mn ×2 at 0.0000 0.5000 0.0009
Mn ×2 at 0.5000 0.0000 0.0011
O ×2 at 0.5000 0.0000 0.1571
O ×2 at 0.0000 0.5000 0.1704
O ×2 at 0.0000 0.0000 0.3416
O ×2 at 0.5000 0.5000 0.3398
O ×8 at 0.7562 0.7454 0.4963
Volume 179.3 Å³ per formula unit, formation energy -3931 kJ/mol

---

Li5V3P8O29
Space group C2 (No. 5), 180 atoms in the conventional cell
Cell: a = 16.473 Å, b = 9.586 Å, c = 14.051 Å, β = 92.10 °
Li ×4 at 0.8889 0.7849 0.1866
Li ×4 at 0.9494 0.2903 0.2033
Li ×4 at 0.8803 0.2343 0.6953
Li ×4 at 0.6600 0.5614 0.6978
Li ×4 at 0.5366 0.4764 0.2320
V ×4 at 0.7786 0.2264 0.4779
V ×4 at 0.2205 0.7762 0.0012
V ×2 at 0.0000 0.5784 0.5000
V ×2 at 0.0000 0.4400 0.0000
P ×4 at 0.9576 0.7341 0.9068
P ×4 at 0.8795 0.7965 0.4027
P ×4 at 0.9573 0.2763 0.4071
P ×4 at 0.8404 0.4882 0.6135
P ×4 at 0.8370 0.4862 0.1127
P ×4 at 0.8901 0.2023 0.9046
P ×4 at 0.3527 0.5627 0.0846
P ×4 at 0.3587 0.4509 0.5789
O ×4 at 0.0049 0.8032 0.1748
O ×4 at 0.9563 0.7057 0.4149
O ×4 at 0.4206 0.4238 0.6536
O ×4 at 0.8677 0.7531 0.9150
O ×4 at 0.9784 0.5761 0.9113
O ×4 at 0.9094 0.5815 0.5718
O ×4 at 0.9540 0.4329 0.4240
O ×4 at 0.9964 0.2365 0.6777
O ×4 at 0.9652 0.3004 0.9083
O ×4 at 0.8325 0.6435 0.0965
O ×4 at 0.8065 0.7137 0.4306
O ×4 at 0.8992 0.4252 0.0411
O ×4 at 0.8579 0.4381 0.7118
O ×4 at 0.8630 0.4384 0.2088
O ×4 at 0.8366 0.3640 0.5445
O ×4 at 0.7308 0.6309 0.9314
O ×4 at 0.7603 0.5728 0.6026
O ×4 at 0.8718 0.2114 0.3978
O ×4 at 0.9049 0.1021 0.9950
O ×4 at 0.8949 0.1113 0.1745
O ×4 at 0.8914 0.1193 0.8155
O ×4 at 0.8105 0.2790 0.9184
O ×4 at 0.7552 0.4207 0.0737
O ×4 at 0.3307 0.6020 0.5728
O ×4 at 0.7172 0.3531 0.4146
O ×4 at 0.3930 0.4200 0.4769
O ×4 at 0.8728 0.8643 0.3072
O ×4 at 0.3430 0.4053 0.0834
O ×2 at 0.0000 0.7979 0.0000
O ×2 at 0.0000 0.2086 0.5000
Volume 554.3 Å³ per formula unit, formation energy -10755 kJ/mol

---

MgMnTi2O6
Space group R3 (No. 146), 30 atoms in the conventional cell
Cell: a = 5.083 Å, c = 13.989 Å
Mg ×3 at 0.0000 0.0000 0.6444
Ti ×3 at 0.6667 0.3333 0.4800
Ti ×3 at 0.3333 0.6667 0.5215
Mn ×3 at 0.0000 0.0000 0.3601
O ×9 at 0.9847 0.6338 0.5779
O ×9 at 0.0174 0.3850 0.4202
Volume 104.4 Å³ per formula unit, formation energy -2955 kJ/mol